Polymorphs of Li3Co5OF11 (computed, ±13 kJ/mol)

1) P1, 210.8 Å³ per formula unit, relative energy 0.0 kJ/mol
   Li: 4 to 6 F at 1.89–2.35 Å, 0 to 1 O at 1.89 Å
   Co: 0 to 1 O at 1.92–1.95 Å, 5 to 6 F at 2.00–2.25 Å
   O: 1 Li at 1.89 Å, 3 Co at 1.92–1.95 Å
   F: 2 to 3 Co at 2.00–2.25 Å, 1 to 2 Li at 1.89–2.35 Å

2) P1, 211.1 Å³ per formula unit, relative energy 9.3 kJ/mol
   Li: 5 to 6 F at 1.89–2.30 Å, 0 to 1 O at 2.12 Å
   Co: 5 to 6 F at 1.99–2.19 Å, 0 to 1 O at 1.90–1.94 Å
   O: 3 Co at 1.90–1.94 Å, 1 Li at 2.12 Å
   F: 2 to 3 Co at 1.99–2.19 Å, 1 to 2 Li at 1.89–2.30 Å


Polymorphs of Co6OF11 (±7 meV/atom)

1) Amm2, 203.5 Å³ per formula unit, energy above the lowest 0 meV/atom; a = 3.142 Å, b = 6.624 Å, c = 19.555 Å
   Co: 4 to 6 F at 1.98–2.09 Å, 0 to 2 O at 1.74–1.99 Å
   O: 3 Co at 1.74–1.99 Å
   F: 3 Co at 1.98–2.09 Å

2) C2, 203.6 Å³ per formula unit, energy above the lowest 5 meV/atom; a = 9.146 Å, b = 6.505 Å, c = 7.334 Å, β = 111.0 °
   Co: 0 to 1 O at 1.74–2.00 Å, 5 to 6 F at 1.98–2.09 Å
   O: 3 Co at 1.74–2.00 Å
   F: 3 Co at 1.98–2.09 Å

3) Cm, 203.9 Å³ per formula unit, energy above the lowest 7 meV/atom; a = 9.056 Å, b = 6.626 Å, c = 7.237 Å, β = 110.1 °
   Co: 5 to 6 F at 1.97–2.12 Å, 0 to 1 O at 1.73–2.03 Å
   O: 3 Co at 1.73–2.03 Å
   F: 3 Co at 1.97–2.12 Å

4) Amm2, 203.7 Å³ per formula unit, energy above the lowest 5 meV/atom; a = 9.449 Å, b = 6.627 Å, c = 6.506 Å
   Co: 0 to 1 O at 1.74–1.99 Å, 5 to 6 F at 1.98–2.09 Å
   O: 3 Co at 1.74–1.99 Å
   F: 3 Co at 1.98–2.09 Å


Crystal structure (±3 kJ/mol per atom)

MgCo6O8F4
Space group P1 (No. 1), 19 atoms in the conventional cell
Cell: a = 4.983 Å, b = 5.007 Å, c = 8.500 Å, α = 88.42 °, β = 88.38 °, γ = 76.03 °
Mg ×1 at 0.9506 0.5371 0.3399; neighbours 3 F at 1.92–2.10 Å, 3 O at 1.94–2.16 Å
Co ×1 at 0.9637 0.9554 0.9710; neighbours 3 O at 1.77–1.95 Å, 2 F at 1.95–2.00 Å
Co ×1 at 0.0138 0.0009 0.6648; neighbours 4 O at 1.87–2.07 Å, 2 F at 1.94–2.07 Å
Co ×1 at 0.0421 0.0177 0.3311; neighbours 3 O at 1.87–1.95 Å, 3 F at 1.98–2.14 Å
Co ×1 at 0.5666 0.5568 0.8279; neighbours 5 O at 1.88–1.90 Å
Co ×1 at 0.4811 0.4713 0.1550; neighbours 4 O at 1.82–1.90 Å, 1 F at 2.05 Å
Co ×1 at 0.4353 0.4119 0.5100; neighbours 5 O at 1.83–2.02 Å
O ×1 at 0.1713 0.2154 0.4955; neighbours 3 Co at 1.83–2.02 Å, 1 Mg at 2.16 Å
O ×1 at 0.3181 0.6980 0.6656; neighbours 3 Co at 1.87–1.95 Å
O ×1 at 0.3248 0.7038 0.9968; neighbours 3 Co at 1.82–1.95 Å
O ×1 at 0.2964 0.6748 0.3287; neighbours 3 Co at 1.87–2.02 Å, 1 Mg at 2.00 Å
O ×1 at 0.6960 0.3012 0.3268; neighbours 3 Co at 1.89–2.00 Å, 1 Mg at 1.94 Å
O ×1 at 0.7007 0.3076 0.9929; neighbours 3 Co at 1.82–1.94 Å
O ×1 at 0.7000 0.2984 0.6698; neighbours 3 Co at 1.88–1.90 Å
O ×1 at 0.8129 0.7936 0.8257; neighbours 3 Co at 1.77–2.07 Å
F ×1 at 0.1687 0.1619 0.8352; neighbours 2 Co at 1.94 Å
F ×1 at 0.1763 0.2596 0.1751; neighbours 2 Co at 1.98–2.05 Å, 1 Mg at 2.10 Å
F ×1 at 0.8316 0.8150 0.1735; neighbours 1 Mg at 1.96 Å, 2 Co at 2.00–2.14 Å
F ×1 at 0.8362 0.8195 0.4932; neighbours 1 Mg at 1.92 Å, 2 Co at 2.07 Å
Volume 205.7 Å³ per formula unit, formation energy -2747 kJ/mol


Crystal structures (±0.03 eV per atom)

LiCo2OF3
Space group P1 (No. 1), 28 atoms in the conventional cell
Cell: a = 6.015 Å, b = 6.053 Å, c = 8.339 Å, α = 90.35 °, β = 90.31 °, γ = 90.51 °
Li ×1 at 0.7498 0.4901 0.7447; neighbours 1 O at 1.95 Å, 5 F at 2.00–2.10 Å
Li ×1 at 0.5142 0.2558 0.9972; neighbours 1 O at 1.94 Å, 5 F at 1.96–2.19 Å
Li ×1 at 0.5007 0.7642 0.5053; neighbours 2 O at 1.96–1.99 Å, 4 F at 2.02–2.18 Å
Li ×1 at 0.2676 0.4976 0.2554; neighbours 6 F at 1.94–2.11 Å
Co ×1 at 0.9873 0.2452 0.9884; neighbours 2 O at 1.93–1.97 Å, 4 F at 2.11–2.19 Å
Co ×1 at 0.0003 0.7646 0.4991; neighbours 2 O at 1.96 Å, 4 F at 2.10–2.17 Å
Co ×1 at 0.7518 0.2297 0.3916; neighbours 1 O at 1.86 Å, 3 F at 1.96–2.04 Å
Co ×1 at 0.7477 0.7751 0.1100; neighbours 1 O at 1.85 Å, 3 F at 1.95–1.99 Å
Co ×1 at 0.7526 0.0196 0.7472; neighbours 3 O at 1.98–2.01 Å, 3 F at 2.16–2.20 Å
Co ×1 at 0.2639 0.0010 0.2635; neighbours 1 O at 1.90 Å, 5 F at 2.06–2.14 Å
Co ×1 at 0.2267 0.2346 0.6217; neighbours 2 O at 1.88–1.91 Å, 2 F at 2.00–2.04 Å
Co ×1 at 0.2594 0.7336 0.8786; neighbours 4 F at 1.91–1.98 Å
O ×1 at 0.9792 0.2651 0.7574; neighbours 3 Co at 1.88–2.01 Å, 1 Li at 1.95 Å
O ×1 at 0.7402 0.0287 0.9881; neighbours 3 Co at 1.85–2.01 Å, 1 Li at 1.94 Å
O ×1 at 0.7524 0.9722 0.5119; neighbours 3 Co at 1.86–1.98 Å, 1 Li at 1.96 Å
O ×1 at 0.2493 0.9760 0.4903; neighbours 3 Co at 1.90–1.96 Å, 1 Li at 1.99 Å
F ×1 at 0.9874 0.7423 0.7555; neighbours 3 Co at 1.93–2.20 Å, 1 Li at 2.08 Å
F ×1 at 0.7541 0.5172 0.5015; neighbours 2 Co at 1.96–2.10 Å, 2 Li at 2.04–2.15 Å
F ×1 at 0.7389 0.4929 0.9965; neighbours 2 Co at 1.95–2.13 Å, 2 Li at 1.96–2.10 Å
F ×1 at 0.5007 0.2703 0.7565; neighbours 2 Li at 2.00 Å, 2 Co at 2.00–2.16 Å
F ×1 at 0.5185 0.7405 0.7471; neighbours 2 Co at 1.91–2.19 Å, 2 Li at 2.02–2.07 Å
F ×1 at 0.4885 0.2579 0.2460; neighbours 2 Li at 1.98–2.08 Å, 2 Co at 2.00–2.06 Å
F ×1 at 0.4836 0.7416 0.2482; neighbours 2 Li at 1.96–2.15 Å, 2 Co at 1.98–2.06 Å
F ×1 at 0.2525 0.0034 0.0147; neighbours 3 Co at 1.98–2.19 Å, 1 Li at 2.19 Å
F ×1 at 0.2393 0.5132 0.4863; neighbours 2 Li at 1.94–2.18 Å, 2 Co at 2.04–2.11 Å
F ×1 at 0.2516 0.4757 0.0158; neighbours 2 Co at 1.94–2.12 Å, 2 Li at 2.00–2.08 Å
F ×1 at 0.0180 0.2509 0.2410; neighbours 3 Co at 2.04–2.13 Å, 1 Li at 2.11 Å
F ×1 at 0.0237 0.7408 0.2406; neighbours 3 Co at 1.99–2.17 Å, 1 Li at 2.09 Å
Volume 75.9 Å³ per formula unit, formation energy -15.00 eV per formula unit

LiCo3OF5
Space group P1 (No. 1), 20 atoms in the conventional cell
Cell: a = 5.947 Å, b = 6.034 Å, c = 6.043 Å, α = 92.73 °, β = 92.26 °, γ = 92.59 °
Li ×1 at 0.5067 0.4947 0.4956; neighbours 5 F at 1.90–2.05 Å, 1 O at 1.98 Å
Li ×1 at 0.9915 0.9796 0.9848; neighbours 5 F at 1.97–2.15 Å, 1 O at 1.98 Å
Co ×1 at 0.2785 0.0963 0.5589; neighbours 1 O at 1.94 Å, 5 F at 2.02–2.24 Å
Co ×1 at 0.9245 0.4460 0.7521; neighbours 1 O at 1.91 Å, 5 F at 2.04–2.29 Å
Co ×1 at 0.4111 0.7327 0.9151; neighbours 1 O at 1.95 Å, 5 F at 2.00–2.24 Å
Co ×1 at 0.5595 0.2470 0.1005; neighbours 1 O at 1.91 Å, 5 F at 2.01–2.23 Å
Co ×1 at 0.0698 0.5729 0.2353; neighbours 1 O at 1.95 Å, 5 F at 2.06–2.17 Å
Co ×1 at 0.7470 0.9418 0.4324; neighbours 1 O at 1.91 Å, 5 F at 2.06–2.20 Å
O ×1 at 0.0874 0.6723 0.9331; neighbours 3 Co at 1.91–1.95 Å, 1 Li at 1.98 Å
O ×1 at 0.5481 0.1800 0.4065; neighbours 3 Co at 1.91–1.94 Å, 1 Li at 1.98 Å
F ×1 at 0.3187 0.0881 0.9009; neighbours 3 Co at 2.01–2.24 Å, 1 Li at 2.11 Å
F ×1 at 0.9325 0.1024 0.6922; neighbours 1 Li at 1.97 Å, 3 Co at 2.06–2.24 Å
F ×1 at 0.5922 0.4501 0.8219; neighbours 3 Co at 2.04–2.14 Å, 1 Li at 2.05 Å
F ×1 at 0.1797 0.4146 0.5254; neighbours 1 Li at 2.00 Å, 3 Co at 2.05–2.13 Å
F ×1 at 0.8172 0.6114 0.4580; neighbours 1 Li at 1.97 Å, 3 Co at 2.07–2.17 Å
F ×1 at 0.4610 0.8037 0.6004; neighbours 1 Li at 1.97 Å, 3 Co at 2.00–2.17 Å
F ×1 at 0.9037 0.2932 0.0912; neighbours 3 Co at 2.06–2.29 Å, 1 Li at 2.06 Å
F ×1 at 0.4151 0.5469 0.1988; neighbours 1 Li at 1.90 Å, 3 Co at 2.09–2.11 Å
F ×1 at 0.0786 0.9257 0.3254; neighbours 3 Co at 2.02–2.17 Å, 1 Li at 2.15 Å
F ×1 at 0.6771 0.9007 0.0715; neighbours 1 Li at 2.00 Å, 3 Co at 2.02–2.23 Å
Volume 108.1 Å³ per formula unit, formation energy -21.75 eV per formula unit

Li3Co3OF7
Space group P1 (No. 1), 28 atoms in the conventional cell
Cell: a = 5.734 Å, b = 5.820 Å, c = 9.964 Å, α = 85.96 °, β = 85.45 °, γ = 62.22 °
Li ×1 at 0.1738 0.9110 0.0668; neighbours 6 F at 1.92–2.11 Å
Li ×1 at 0.7989 0.0458 0.3495; neighbours 4 F at 1.79–1.97 Å
Li ×1 at 0.5247 0.7298 0.7818; neighbours 3 F at 1.79–2.08 Å, 1 O at 1.88 Å
Li ×1 at 0.6767 0.4271 0.0708; neighbours 5 F at 1.95–2.24 Å, 1 O at 1.96 Å
Li ×1 at 0.2931 0.0500 0.5384; neighbours 4 F at 1.85–2.08 Å
Li ×1 at 0.6646 0.3864 0.5901; neighbours 3 F at 1.77–1.89 Å, 1 O at 2.08 Å
Co ×1 at 0.4902 0.7012 0.3155; neighbours 1 O at 1.93 Å, 5 F at 1.97–2.13 Å
Co ×1 at 0.6802 0.9092 0.0571; neighbours 1 O at 1.94 Å, 5 F at 1.97–2.19 Å
Co ×1 at 0.1136 0.4092 0.2509; neighbours 1 O at 1.84 Å, 3 F at 1.96–1.97 Å
Co ×1 at 0.9160 0.1473 0.8072; neighbours 5 F at 1.95–2.15 Å, 1 O at 2.06 Å
Co ×1 at 0.9772 0.6792 0.5726; neighbours 1 O at 1.98 Å, 5 F at 2.03–2.18 Å
Co ×1 at 0.1806 0.4218 0.8270; neighbours 5 F at 2.01–2.21 Å, 1 O at 2.05 Å
O ×1 at 0.7844 0.6163 0.1860; neighbours 3 Co at 1.84–1.94 Å, 1 Li at 1.96 Å
O ×1 at 0.8647 0.4948 0.7164; neighbours 2 Li at 1.88–2.08 Å, 3 Co at 1.98–2.06 Å
F ×1 at 0.1409 0.8594 0.4319; neighbours 2 Li at 1.96–2.08 Å, 2 Co at 2.07–2.11 Å
F ×1 at 0.1363 0.3702 0.4486; neighbours 1 Li at 1.85 Å, 2 Co at 1.97–2.05 Å
F ×1 at 0.8237 0.0862 0.1633; neighbours 3 Li at 1.86–1.98 Å, 1 Co at 1.99 Å
F ×1 at 0.0321 0.2533 0.9670; neighbours 2 Li at 1.99–2.03 Å, 2 Co at 2.01 Å
F ×1 at 0.3213 0.5816 0.1777; neighbours 2 Co at 1.96–2.07 Å, 2 Li at 1.99–2.04 Å
F ×1 at 0.6365 0.8523 0.4551; neighbours 2 Li at 1.91–1.97 Å, 2 Co at 2.11–2.14 Å
F ×1 at 0.8159 0.0354 0.6517; neighbours 1 Li at 1.89 Å, 2 Co at 1.95–2.03 Å
F ×1 at 0.6374 0.3638 0.4163; neighbours 2 Li at 1.77–1.79 Å, 1 Co at 1.97 Å
F ×1 at 0.5486 0.2462 0.9209; neighbours 3 Co at 2.13–2.16 Å, 1 Li at 2.24 Å
F ×1 at 0.0119 0.7955 0.9181; neighbours 3 Co at 2.11–2.16 Å, 1 Li at 2.11 Å
F ×1 at 0.2982 0.0561 0.7249; neighbours 2 Li at 1.81–1.86 Å, 2 Co at 2.11–2.21 Å
F ×1 at 0.3296 0.0512 0.1950; neighbours 3 Co at 1.96–2.19 Å, 1 Li at 2.03 Å
F ×1 at 0.5012 0.7564 0.9612; neighbours 3 Li at 1.79–1.99 Å, 1 Co at 1.97 Å
F ×1 at 0.3334 0.5730 0.6796; neighbours 2 Li at 1.88–2.08 Å, 2 Co at 2.01–2.18 Å
Volume 146.5 Å³ per formula unit, formation energy -34.33 eV per formula unit


Lowest-energy products of mixtures of solids, 0 K

CoF3 + CaF2 -> CaCoF5   -0.09 ± 0.05 eV
RuF3 + RhF3: no products of lower energy found
CoF3 + 3 Cs -> Co + 3 CsF   -9.10 ± 0.14 eV
Ga2O3 + Tl2O: no products of lower energy found
TlF + LuF3: no products of lower energy found
BaO + Sm2O3 -> BaSm2O4   -0.23 ± 0.12 eV
3 FeF2 + 2 Pu -> 3 Fe + 2 PuF3   -10.69 ± 0.2 eV
CF4 + PF5: no products of lower energy found
GeCl4 + BCl3: no products of lower energy found
ThSe2 + PbSe2 -> PbSe + ThSe3   -0.25 ± 0.18 eV